# Crystal structures (calculated, ±5 kJ/mol per atom)

### CrAsO4
Space group Imma (No. 74), 72 atoms in the conventional cell
Cell: a = 10.553 Å, b = 13.270 Å, c = 6.476 Å
Cr ×4 at 0.0000 0.5000 0.0000; neighbours 6 O at 1.97 Å
Cr ×8 at 0.7500 0.8644 0.2500; neighbours 6 O at 1.95–1.99 Å
As ×4 at 0.0000 0.2500 0.9388; neighbours 4 O at 1.66–1.70 Å
As ×8 at 0.7500 0.0743 0.2500; neighbours 4 O at 1.64–1.74 Å
O ×8 at 0.1288 0.2500 0.7802; neighbours 1 As at 1.70 Å, 2 Cr at 1.99 Å
O ×16 at 0.6357 0.9819 0.2925; neighbours 1 As at 1.74 Å, 2 Cr at 1.98 Å
O ×16 at 0.7852 0.1414 0.4552; neighbours 1 As at 1.64 Å, 1 Cr at 1.95 Å
O ×8 at 0.0000 0.3561 0.0747; neighbours 1 As at 1.66 Å, 1 Cr at 1.97 Å
Volume 75.6 Å³ per formula unit, formation energy -1060 kJ/mol

---

### Li2MnBPO7
Space group P2_1/m (No. 11), 24 atoms in the conventional cell
Cell: a = 4.989 Å, b = 6.119 Å, c = 8.478 Å, β = 94.02 °
Li ×4 at 0.2327 0.4883 0.7967; neighbours 5 O at 1.88–2.34 Å
Mn ×2 at 0.7876 0.2500 0.6669; neighbours 6 O at 1.86–1.94 Å
B ×2 at 0.7326 0.2500 0.9409; neighbours 3 O at 1.30–1.42 Å
P ×2 at 0.7255 0.7500 0.5725; neighbours 4 O at 1.53 Å
O ×2 at 0.2995 0.7500 0.9080; neighbours 1 B at 1.30 Å, 2 Li at 1.88 Å
O ×2 at 0.9763 0.2500 0.8654; neighbours 1 B at 1.41 Å, 1 Mn at 1.87 Å, 2 Li at 2.05 Å
O ×2 at 0.5294 0.2500 0.8148; neighbours 1 B at 1.42 Å, 1 Mn at 1.86 Å, 2 Li at 2.08 Å
O ×4 at 0.8139 0.9451 0.6760; neighbours 1 P at 1.53 Å, 1 Mn at 1.87 Å, 1 Li at 2.30 Å
O ×2 at 0.1395 0.2500 0.5834; neighbours 1 P at 1.53 Å, 1 Mn at 1.94 Å, 2 Li at 2.34 Å
O ×2 at 0.4200 0.7500 0.5337; neighbours 1 P at 1.54 Å, 1 Mn at 1.93 Å
Volume 129.1 Å³ per formula unit, formation energy -2737 kJ/mol

---

### Mg3Br
Space group Imm2 (No. 44), 8 atoms in the conventional cell
Cell: a = 3.401 Å, b = 10.473 Å, c = 5.650 Å
Mg ×2 at 0.0000 0.5000 0.8188; neighbours 2 Br at 2.74–2.91 Å
Mg ×4 at 0.0000 0.7514 0.4198; neighbours 1 Br at 2.68 Å
Br ×2 at 0.5000 0.0000 0.8332; neighbours 4 Mg at 2.68–2.91 Å
Volume 100.6 Å³ per formula unit, formation energy -119 kJ/mol

---

### CuO2
Space group C2/m (No. 12), 6 atoms in the conventional cell
Cell: a = 4.434 Å, b = 2.561 Å, c = 7.472 Å, β = 92.92 °
Cu ×2 at 0.5000 0.0000 0.5000; neighbours 6 Cu at 2.56 Å
O ×4 at 0.9929 0.5000 0.9190; neighbours 1 O at 1.21 Å
Volume 42.4 Å³ per formula unit, formation energy 111 kJ/mol

---

### Li3Cr4H3PO16
Space group P1 (No. 1), 27 atoms in the conventional cell
Cell: a = 7.506 Å, b = 7.852 Å, c = 7.945 Å, α = 107.46 °, β = 106.08 °, γ = 112.27 °
Li ×1 at 0.3393 0.8689 0.4482; neighbours 4 O at 1.91–2.00 Å
Li ×1 at 0.2152 0.5154 0.7974; neighbours 5 O at 2.00–2.23 Å
Li ×1 at 0.7941 0.5482 0.3147; neighbours 4 O at 1.96–2.08 Å
Cr ×1 at 0.4194 0.0381 0.1002; neighbours 4 O at 1.61–1.83 Å
Cr ×1 at 0.0176 0.0356 0.4447; neighbours 4 O at 1.61–1.84 Å
Cr ×1 at 0.0819 0.4668 0.0743; neighbours 4 O at 1.60–1.85 Å
Cr ×1 at 0.6023 0.6608 0.6671; neighbours 4 O at 1.61–1.84 Å
P ×1 at 0.9932 0.0438 0.0390; neighbours 4 O at 1.53 Å
H ×1 at 0.8350 0.3603 0.7535; neighbours 1 O at 0.97 Å
H ×1 at 0.0917 0.5713 0.5504
H ×1 at 0.0386 0.5981 0.6127
O ×1 at 0.3174 0.5262 0.0938; neighbours 1 Cr at 1.60 Å, 1 Li at 2.23 Å
O ×1 at 0.0633 0.6018 0.2641; neighbours 1 Cr at 1.64 Å, 2 Li at 2.00–2.08 Å
O ×1 at 0.6267 0.2471 0.1508; neighbours 1 Cr at 1.61 Å, 1 Li at 1.96 Å
O ×1 at 0.9803 0.1983 0.5881; neighbours 1 Cr at 1.61 Å, 1 Li at 2.15 Å
O ×1 at 0.4241 0.0123 0.2949; neighbours 1 Cr at 1.61 Å, 1 Li at 1.97 Å
O ×1 at 0.2240 0.0287 0.5661; neighbours 1 Cr at 1.61 Å, 1 Li at 1.94 Å
O ×1 at 0.9229 0.1827 0.9758; neighbours 1 P at 1.53 Å, 1 Cr at 1.85 Å
O ×1 at 0.9580 0.4895 0.8586; neighbours 1 H at 0.97 Å, 1 Cr at 1.81 Å, 1 Li at 2.07 Å
O ×1 at 0.5341 0.8041 0.5894; neighbours 1 Cr at 1.61 Å, 1 Li at 1.91 Å
O ×1 at 0.3959 0.8380 0.9401; neighbours 1 Cr at 1.61 Å, 1 Li at 2.09 Å
O ×1 at 0.8072 0.8091 0.3304; neighbours 1 Cr at 1.61 Å, 1 Li at 1.98 Å
O ×1 at 0.8055 0.8218 0.9249; neighbours 1 P at 1.53 Å, 1 Cr at 1.84 Å
O ×1 at 0.4035 0.4856 0.6688; neighbours 1 Cr at 1.61 Å, 1 Li at 2.00 Å
O ×1 at 0.6950 0.5580 0.5329; neighbours 1 Cr at 1.61 Å, 1 Li at 2.06 Å
O ×1 at 0.1816 0.0564 0.9923; neighbours 1 P at 1.53 Å, 1 Cr at 1.83 Å
O ×1 at 0.0647 0.1178 0.2596; neighbours 1 P at 1.53 Å, 1 Cr at 1.84 Å
Volume 370.7 Å³ per formula unit, formation energy -4443 kJ/mol

---

### Cs3YI6
Space group Fm-3m (No. 225), 40 atoms in the conventional cell
Cell: a = 12.980 Å
Cs ×8 at 0.2500 0.7500 0.2500; neighbours 12 I at 4.60 Å
Cs ×4 at 0.0000 0.0000 0.5000; neighbours 6 I at 3.51 Å
Y ×4 at 0.5000 0.0000 0.5000; neighbours 6 I at 2.98 Å
I ×24 at 0.2296 0.0000 0.0000; neighbours 1 Y at 2.98 Å, 5 Cs at 3.51–4.60 Å
Volume 546.7 Å³ per formula unit, formation energy -1612 kJ/mol